Crystal structures of ZnLaFeSnO6 (calculated, ±1.5 kcal/mol)

1) F-43m, 121.4 Å³ per formula unit, relative energy 72.6 kcal/mol
   La: 12 O at 2.78 Å
   Fe: 6 O at 1.94 Å
   Sn: 6 O at 1.99 Å
   O: 1 Fe at 1.94 Å, 1 Sn at 1.99 Å, 2 La at 2.78 Å
2) P1, 138.2 Å³ per formula unit, relative energy 13.8 kcal/mol
   La: 8 O at 2.36–3.10 Å
   Zn: 4 O at 1.94–2.01 Å
   Fe: 5 O at 1.82–2.35 Å
   Sn: 6 O at 1.97–2.25 Å
   O: 0 to 1 Fe at 1.82–2.35 Å, 0 to 1 Zn at 1.94–2.01 Å, 1 Sn at 1.97–2.25 Å, 1 to 2 La at 2.36–3.10 Å
3) Pc, 121.2 Å³ per formula unit, relative energy 0.0 kcal/mol
   La: 9 O at 2.34–3.04 Å
   Zn: 4 O at 1.97–2.21 Å
   Fe: 6 O at 1.89–2.30 Å
   Sn: 6 O at 1.99–2.20 Å
   O: 0 to 1 Zn at 1.97–2.21 Å, 1 Fe at 1.89–2.30 Å, 1 Sn at 1.99–2.20 Å, 1 to 2 La at 2.34–3.04 Å

* * *

Crystal structures of ZnMn2O4 (±1.1 kcal/mol)

a) P-1, 78.8 Å³ per formula unit, energy above the lowest 22.3 kcal/mol; a = 5.122 Å, b = 6.012 Å, c = 10.644 Å, α = 99.9 °, β = 101.7 °, γ = 92.0 °
   Mn: 6 O at 1.88–2.65 Å
   Zn: 4 O at 1.93–2.15 Å
   O: 3 Mn at 1.88–2.65 Å, 0 to 2 Zn at 1.93–2.15 Å
b) I4_1/amd, 74.8 Å³ per formula unit, energy above the lowest 0.0 kcal/mol; a = 5.710 Å, c = 9.180 Å
   Mn: 6 O at 1.92–2.24 Å
   Zn: 4 O at 1.97 Å
   O: 3 Mn at 1.92–2.24 Å, 1 Zn at 1.97 Å
c) I4_1/a, 74.2 Å³ per formula unit, energy above the lowest 2.5 kcal/mol; a = 6.040 Å, c = 8.136 Å
   Mn: 6 O at 1.92–2.20 Å
   Zn: 4 O at 1.98 Å
   O: 3 Mn at 1.92–2.20 Å, 1 Zn at 1.98 Å

* * *

Crystal structures of ZnMn3O10 (±7 meV/atom)

1) P1, 192.1 Å³ per formula unit, relative energy 5 meV/atom
   Mn: 6 O at 1.88–1.93 Å
   Zn: 3 O at 1.89 Å
   O: 0 to 3 Mn at 1.88–1.93 Å, 0 to 1 Zn at 1.89 Å, 0 to 1 O at 1.20 Å

2) P-1, 182.8 Å³ per formula unit, relative energy 0 meV/atom
   Mn: 6 O at 1.88–1.93 Å
   Zn: 3 O at 1.89 Å
   O: 0 to 3 Mn at 1.88–1.93 Å, 0 to 1 Zn at 1.89 Å, 0 to 1 O at 1.20 Å

3) R-3, 192.2 Å³ per formula unit, relative energy 5 meV/atom
   Mn: 6 O at 1.88–1.93 Å
   Zn: 3 O at 1.89 Å
   O: 0 to 3 Mn at 1.88–1.93 Å, 0 to 1 Zn at 1.89 Å, 0 to 1 O at 1.20 Å

* * *

Crystal structures of ZnMn4S8 (±2 kcal/mol)

1) R-3m, 240.3 Å³ per formula unit, relative energy 0.8 kcal/mol; a = 6.867 Å, c = 17.650 Å
   Mn (0.167, 0.833, 0.333): 6 S at 2.36 Å
   Mn (0.000, 0.000, 0.000): 6 S at 2.47 Å
   Zn (0.333, 0.667, 0.167): 6 S at 2.47 Å
   S (0.174, 0.826, 0.076): 3 Mn at 2.36–2.47 Å, 1 Zn at 2.47 Å
   S (0.667, 0.333, 0.074): 3 Mn at 2.38 Å

2) R-3m, 243.5 Å³ per formula unit, relative energy 0.0 kcal/mol; a = 6.875 Å, c = 17.849 Å
   Mn (0.667, 0.333, 0.833): 6 S at 2.52 Å
   Mn (0.833, 0.667, 0.667): 6 S at 2.36 Å
   Zn (0.000, 0.000, 0.000): 6 S at 2.45 Å
   S (0.827, 0.173, 0.925): 3 Mn at 2.36–2.52 Å, 1 Zn at 2.45 Å
   S (0.000, 0.000, 0.740): 3 Mn at 2.37 Å

* * *

Crystal structures of ZnMnBiO5 (±5 kJ/mol)

a) P2_1/c, 107.9 Å³ per formula unit, relative energy 0.0 kJ/mol
   Mn: 4 O at 1.68–1.72 Å
   Zn: 6 O at 2.00–2.20 Å
   Bi: 6 O at 2.16–2.68 Å
   O: 1 Mn at 1.68 Å, 1 Zn at 2.20 Å, 1 Bi at 2.43 Å
   O: 1 Mn at 1.69 Å, 1 Zn at 2.13 Å, 1 Bi at 2.36 Å
   O: 1 Mn at 1.70 Å, 1 Zn at 2.00 Å, 1 Bi at 2.68 Å
   O: 2 Zn at 2.04–2.17 Å, 2 Bi at 2.16–2.20 Å
   O: 1 Mn at 1.72 Å, 1 Zn at 2.06 Å, 1 Bi at 2.35 Å

b) Pbca, 108.6 Å³ per formula unit, relative energy 21.4 kJ/mol
   Mn: 4 O at 1.69 Å
   Zn: 5 O at 2.00–2.09 Å
   Bi: 5 O at 2.10–2.50 Å
   O: 1 Mn at 1.70 Å, 2 Bi at 2.34–2.50 Å
   O: 1 Mn at 1.70 Å, 2 Zn at 2.06–2.09 Å
   O: 1 Zn at 2.00 Å, 2 Bi at 2.10–2.14 Å
   O: 1 Mn at 1.71 Å, 2 Zn at 2.06 Å
   O: 1 Mn at 1.69 Å, 1 Bi at 2.25 Å

* * *

Crystal structures of ZnMnF4 (±7 meV/atom)

A) C2/c, 68.7 Å³ per formula unit, energy above the lowest 2 meV/atom; a = 11.084 Å, b = 5.270 Å, c = 5.089 Å, β = 112.3 °
   Mn (0.250, 0.750, 0.500): 6 F at 2.08–2.29 Å
   Zn (0.000, 0.703, 0.750): 6 F at 1.97–2.09 Å
   F (0.110, 0.575, 0.151): 2 Zn at 2.05–2.09 Å, 1 Mn at 2.08 Å
   F (0.362, 0.579, 0.280): 1 Zn at 1.97 Å, 2 Mn at 2.15–2.29 Å

B) Cc, 68.6 Å³ per formula unit, energy above the lowest 0 meV/atom; a = 11.080 Å, b = 5.261 Å, c = 5.096 Å, β = 112.5 °
   Mn (0.242, 0.737, 0.509): 7 F at 2.06–2.35 Å
   Zn (0.997, 0.294, 0.242): 6 F at 1.94–2.13 Å
   F (0.897, 0.401, 0.831): 2 Zn at 2.04–2.09 Å, 1 Mn at 2.06 Å
   F (0.140, 0.930, 0.739): 1 Zn at 1.98 Å, 2 Mn at 2.17–2.24 Å
   F (0.117, 0.558, 0.133): 2 Zn at 2.08–2.13 Å, 2 Mn at 2.11–2.32 Å
   F (0.864, 0.092, 0.302): 1 Zn at 1.94 Å, 2 Mn at 2.15–2.35 Å